Crystal structures of LaVO3 (computed, ±7 meV/atom)

a) Pm-3m, 58.7 Å³ per formula unit, relative energy 62 meV/atom; a = 3.887 Å
   La (0.000, 0.000, 0.000): 12 O at 2.75 Å
   V (0.500, 0.500, 0.500): 6 O at 1.94 Å
   O (0.000, 0.500, 0.500): 2 V at 1.94 Å, 4 La at 2.75 Å
b) P2_1/c, 60.0 Å³ per formula unit, relative energy 0 meV/atom; a = 7.750 Å, b = 5.537 Å, c = 5.590 Å, β = 90.2 °
   La (0.750, 0.992, 0.038): 12 O at 2.43–3.32 Å
   V (0.500, 0.000, 0.500): 6 O at 1.98–2.04 Å
   V (0.000, 0.000, 0.500): 6 O at 1.98–2.05 Å
   O (0.250, 0.927, 0.514): 2 V at 1.98 Å, 4 La at 2.43–3.14 Å
   O (0.961, 0.783, 0.792): 2 V at 1.98–2.05 Å, 4 La at 2.44–3.32 Å
   O (0.539, 0.709, 0.282): 2 V at 1.98–2.04 Å, 4 La at 2.44–3.31 Å

Crystal structures of LaVO4 (±0.9 kcal/mol)

1) P2_1/c, 82.5 Å³ per formula unit, relative energy 0.2 kcal/mol; a = 6.691 Å, b = 7.267 Å, c = 8.358 Å, β = 125.7 °
   La (0.325, 0.344, 0.723): 10 O at 2.49–3.34 Å
   V (0.814, 0.336, 0.699): 4 O at 1.70–1.72 Å
   O (0.110, 0.280, 0.883): 1 V at 1.70 Å, 2 La at 2.49–2.51 Å
   O (0.844, 0.395, 0.518): 1 V at 1.70 Å, 3 La at 2.51–3.34 Å
   O (0.681, 0.997, 0.255): 1 V at 1.72 Å, 2 La at 2.49–2.52 Å
   O (0.608, 0.343, 0.113): 1 V at 1.72 Å, 3 La at 2.55–2.88 Å

2) I4_1/amd, 90.4 Å³ per formula unit, relative energy 0.0 kcal/mol; a = 7.446 Å, c = 6.519 Å; origin choice 2
   La (0.500, 0.750, 0.375): 8 O at 2.46–2.54 Å
   V (0.500, 0.250, 0.125): 4 O at 1.71 Å
   O (0.500, 0.927, 0.708): 1 V at 1.71 Å, 2 La at 2.46–2.54 Å

Crystal structures of Mg6LaV (±1.2 kcal/mol)

A) Pm, 189.9 Å³ per formula unit, energy above the lowest 0.0 kcal/mol; a = 6.417 Å, b = 4.664 Å, c = 7.100 Å, β = 116.7 °
   La (0.183, 0.500, 0.617): 11 Mg at 3.21–3.39 Å, 3 V at 3.24–4.47 Å, 2 La at 4.66 Å
   Mg (0.695, 0.500, 0.640): 1 V at 2.96 Å, 9 Mg at 3.11–3.37 Å, 2 La at 3.21 Å
   Mg (0.450, 0.500, 0.151): 9 Mg at 3.11–3.33 Å, 2 V at 3.22 Å, 1 La at 3.39 Å
   Mg (0.580, 0.000, 0.887): 8 Mg at 2.97–3.37 Å, 2 V at 3.12 Å, 2 La at 3.35 Å
   Mg (0.300, 0.000, 0.356): 8 Mg at 2.97–3.37 Å, 2 V at 3.23 Å, 2 La at 3.27 Å
   Mg (0.807, 0.000, 0.356): 8 Mg at 2.97–3.37 Å, 2 V at 3.22 Å, 2 La at 3.27 Å
   Mg (0.056, 0.000, 0.887): 8 Mg at 2.97–3.37 Å, 2 V at 3.11 Å, 2 La at 3.35 Å
   V (0.928, 0.500, 0.107): 11 Mg at 2.96–3.23 Å, 3 La at 3.24–4.47 Å

B) Pm, 193.9 Å³ per formula unit, energy above the lowest 5.8 kcal/mol; a = 6.461 Å, b = 4.996 Å, c = 6.467 Å, β = 111.7 °
   La (0.618, 0.000, 0.368): 12 Mg at 3.13–3.78 Å, 2 V at 3.20 Å, 2 La at 5.00 Å
   Mg (0.836, 0.500, 0.168): 6 Mg at 3.00–3.33 Å, 2 V at 3.22–3.27 Å, 2 La at 3.35 Å
   Mg (0.895, 0.500, 0.702): 8 Mg at 3.04–3.33 Å, 1 V at 3.06 Å, 2 La at 3.35 Å
   Mg (0.363, 0.500, 0.619): 2 V at 3.15–3.33 Å, 8 Mg at 3.26–3.30 Å, 2 La at 3.68 Å
   Mg (0.112, 0.000, 0.298): 7 Mg at 3.00–3.36 Å, 2 La at 3.13–3.39 Å, 2 V at 3.26 Å
   Mg (0.180, 0.000, 0.839): 2 V at 3.02 Å, 8 Mg at 3.04–3.39 Å, 2 La at 3.54–3.78 Å
   Mg (0.676, 0.000, 0.888): 9 Mg at 3.04–3.39 Å, 2 La at 3.24–3.27 Å
   V (0.321, 0.500, 0.118): 9 Mg at 3.02–3.33 Å, 2 La at 3.20 Å

Crystal structures of ZnLa2TiO6 (±6 kJ/mol)

a) R-3, 121.2 Å³ per formula unit, energy above the lowest 11.1 kJ/mol
   La: 12 O at 2.39–3.21 Å
   Ti: 6 O at 1.94 Å
   Zn: 6 O at 2.07 Å
   O: 1 Ti at 1.94 Å, 1 Zn at 2.07 Å, 4 La at 2.39–3.21 Å
b) P2_1/c, 122.3 Å³ per formula unit, energy above the lowest 0.0 kJ/mol
   La: 12 O at 2.40–3.39 Å
   Ti: 6 O at 1.95 Å
   Zn: 6 O at 2.08–2.10 Å
   O: 1 Ti at 1.96 Å, 1 Zn at 2.10 Å, 4 La at 2.43–3.39 Å
   O: 1 Ti at 1.95 Å, 1 Zn at 2.10 Å, 4 La at 2.43–3.39 Å
   O: 1 Ti at 1.95 Å, 1 Zn at 2.08 Å, 4 La at 2.40–3.19 Å

Crystal structures of Mg6LaZn (±7 meV/atom)

1) Pm, 193.2 Å³ per formula unit, relative energy 0 meV/atom
   La: 12 Mg at 3.18–4.16 Å, 2 Zn at 3.21 Å, 2 La at 4.90 Å
   Mg: 8 Mg at 3.07–3.29 Å, 1 Zn at 3.13 Å, 2 La at 3.41 Å
   Mg: 6 Mg at 2.95–3.26 Å, 1 Zn at 3.18 Å, 2 La at 3.33 Å
   Mg: 2 Zn at 3.19–3.28 Å, 8 Mg at 3.25–3.38 Å, 2 La at 3.54 Å
   Mg: 2 Zn at 2.94 Å, 8 Mg at 3.07–3.31 Å, 2 La at 3.45–4.16 Å
   Mg: 7 Mg at 3.03–3.38 Å, 2 La at 3.22–3.34 Å, 2 Zn at 3.25 Å
   Mg: 9 Mg at 2.95–3.31 Å, 2 La at 3.18–3.33 Å
   Zn: 8 Mg at 2.94–3.28 Å, 2 La at 3.21 Å
2) Amm2, 195.9 Å³ per formula unit, relative energy 10 meV/atom
   La: 2 Zn at 3.21 Å, 14 Mg at 3.27–4.05 Å, 2 La at 4.87 Å
   Mg: 1 Zn at 2.88 Å, 8 Mg at 2.94–3.48 Å, 2 La at 3.51–3.79 Å
   Mg: 2 Zn at 2.93 Å, 6 Mg at 3.02–3.19 Å, 2 La at 3.32 Å
   Mg: 8 Mg at 3.19–3.48 Å, 4 La at 4.05 Å
   Mg: 8 Mg at 3.05–3.20 Å, 2 La at 3.27 Å
   Zn: 6 Mg at 2.88–2.93 Å, 2 La at 3.21 Å

LaZnR in P6_3mc (No. 186): R = Ga, In and Tl (±1.2 kcal/mol per atom)

compound: LaZnGa, LaZnIn, LaZnTl
a (Å): 4.537, 4.738, 4.751
c (Å): 7.686, 7.769, 7.777
volume per formula unit (Å³): 68.5, 75.5, 76.0
R–Zn distance (Å): 2.66, 2.79, 2.79
energy of formation (kcal/mol): -42, -40, -38

Relaxed crystal structures

MgZnCoLa2O6
Space group P1 (No. 1), 11 atoms in the conventional cell
Cell: a = 5.507 Å, b = 5.597 Å, c = 5.764 Å, α = 64.01 °, β = 80.68 °, γ = 62.24 °
La ×1; neighbours 8 O at 2.36–3.13 Å
La ×1; neighbours 8 O at 2.38–3.11 Å
Mg ×1; neighbours 5 O at 1.98–2.34 Å
Zn ×1; neighbours 4 O at 1.94–2.09 Å
Co ×1; neighbours 5 O at 2.01–2.28 Å
O ×1; neighbours 1 Mg at 1.98 Å, 1 Co at 2.05 Å, 3 La at 2.40–3.13 Å
O ×1; neighbours 1 Mg at 1.98 Å, 1 Co at 2.01 Å, 3 La at 2.49–3.11 Å
O ×1; neighbours 1 Zn at 2.02 Å, 1 Mg at 2.13 Å, 1 Co at 2.28 Å, 2 La at 2.48–2.50 Å
O ×1; neighbours 1 Zn at 1.94 Å, 1 Co at 2.08 Å, 3 La at 2.36–3.10 Å
O ×1; neighbours 1 Mg at 1.99 Å, 1 Zn at 2.09 Å, 2 La at 2.38–2.43 Å
O ×1; neighbours 1 Zn at 1.96 Å, 1 Co at 2.08 Å, 1 Mg at 2.34 Å, 3 La at 2.48–2.82 Å
Volume 141.1 Å³ per formula unit, formation energy -674 kcal/mol

---

LiFePO4
Space group P-1 (No. 2), 28 atoms in the conventional cell
Cell: a = 5.580 Å, b = 6.181 Å, c = 8.996 Å, α = 77.45 °, β = 82.30 °, γ = 76.00 °
Li ×2; neighbours 4 O at 2.03–2.07 Å
Li ×2; neighbours 4 O at 1.90–2.03 Å
Fe ×2; neighbours 5 O at 1.95–2.48 Å
Fe ×2; neighbours 6 O at 2.11–2.25 Å
P ×2; neighbours 4 O at 1.52–1.55 Å
P ×2; neighbours 4 O at 1.53–1.55 Å
O ×2; neighbours 1 P at 1.55 Å, 2 Li at 2.03–2.07 Å, 1 Fe at 2.10 Å
O ×2; neighbours 1 P at 1.52 Å, 1 Li at 1.95 Å, 1 Fe at 2.13 Å
O ×2; neighbours 1 P at 1.54 Å, 1 Fe at 1.96 Å, 1 Li at 2.03 Å
O ×2; neighbours 1 P at 1.55 Å, 1 Li at 2.05 Å, 2 Fe at 2.16–2.48 Å
O ×2; neighbours 1 P at 1.53 Å, 2 Fe at 2.11–2.13 Å
O ×2; neighbours 1 P at 1.55 Å, 2 Fe at 1.95–2.20 Å
O ×2; neighbours 1 P at 1.54 Å, 2 Li at 2.00–2.06 Å, 1 Fe at 2.11 Å
O ×2; neighbours 1 P at 1.53 Å, 1 Li at 1.90 Å, 1 Fe at 2.25 Å
Volume 73.2 Å³ per formula unit, formation energy -376 kcal/mol

---

Li7Co3Mn2O12
Space group Cm (No. 8), 48 atoms in the conventional cell
Cell: a = 28.697 Å, b = 2.815 Å, c = 4.887 Å, β = 99.24 °
Li ×2; neighbours 6 O at 1.85–2.46 Å
Li ×2; neighbours 6 O at 1.95–2.29 Å
Li ×2; neighbours 6 O at 1.99–2.18 Å
Li ×2; neighbours 6 O at 1.86–2.33 Å
Li ×2; neighbours 6 O at 1.95–2.18 Å
Li ×2; neighbours 6 O at 1.98–2.19 Å
Li ×2; neighbours 6 O at 1.96–2.06 Å
Mn ×2; neighbours 6 O at 1.89–1.93 Å, 2 Mn at 2.81 Å
Mn ×2; neighbours 6 O at 1.85–1.94 Å, 2 Mn at 2.81 Å
Co ×2; neighbours 6 O at 1.90–1.94 Å
Co ×2; neighbours 6 O at 1.91–1.93 Å
Co ×2; neighbours 6 O at 1.90–1.94 Å
O ×2; neighbours 2 Mn at 1.90 Å, 1 Co at 1.92 Å, 3 Li at 2.33–2.46 Å
O ×2; neighbours 1 Mn at 1.85 Å, 5 Li at 1.95–2.06 Å
O ×2; neighbours 3 Co at 1.93 Å, 3 Li at 2.00–2.01 Å
O ×2; neighbours 1 Mn at 1.89 Å, 2 Co at 1.91 Å, 3 Li at 2.28–2.38 Å
O ×2; neighbours 2 Mn at 1.92 Å, 4 Li at 1.95–2.05 Å
O ×2; neighbours 3 Co at 1.93 Å, 3 Li at 1.98 Å
O ×2; neighbours 5 Li at 1.85–2.03 Å, 1 Mn at 1.87 Å
O ×2; neighbours 3 Co at 1.90 Å, 3 Li at 2.18–2.29 Å
O ×2; neighbours 2 Co at 1.92 Å, 1 Mn at 1.93 Å, 3 Li at 2.18 Å
O ×2; neighbours 4 Li at 1.91–2.00 Å, 2 Mn at 1.94 Å
O ×2; neighbours 3 Co at 1.90 Å, 3 Li at 2.16–2.21 Å
O ×2; neighbours 1 Co at 1.93 Å, 2 Mn at 1.93 Å, 3 Li at 2.18 Å
Volume 194.8 Å³ per formula unit, formation energy -1057 kcal/mol

---

GeAs
Space group C2/m (No. 12), 24 atoms in the conventional cell
Cell: a = 15.592 Å, b = 3.776 Å, c = 9.487 Å, β = 101.10 °
Ge ×4; neighbours 1 Ge at 2.44 Å, 3 As at 2.44 Å
Ge ×4; neighbours 1 Ge at 2.44 Å, 3 As at 2.45 Å
Ge ×4; neighbours 1 Ge at 2.45 Å, 3 As at 2.46–2.48 Å
As ×4; neighbours 3 Ge at 2.45 Å
As ×4; neighbours 3 Ge at 2.46–2.48 Å
As ×4; neighbours 3 Ge at 2.44–2.46 Å
Volume 45.7 Å³ per formula unit, formation energy -2 kcal/mol

---

Ca3HoMn4O12
Space group Pm (No. 6), 20 atoms in the conventional cell
Cell: a = 5.246 Å, b = 7.445 Å, c = 5.340 Å, β = 90.21 °
Ca ×1; neighbours 10 O at 2.30–3.04 Å
Ca ×1; neighbours 10 O at 2.31–3.02 Å
Ca ×1; neighbours 10 O at 2.30–3.04 Å
Ho ×1; neighbours 10 O at 2.26–3.11 Å
Mn ×2; neighbours 6 O at 1.89–1.94 Å
Mn ×2; neighbours 6 O at 1.89–1.94 Å
O ×1; neighbours 2 Mn at 1.92 Å, 2 Ca at 2.30–2.99 Å, 2 Ho at 2.31–3.11 Å
O ×1; neighbours 2 Mn at 1.92 Å, 2 Ho at 2.26–3.04 Å, 2 Ca at 2.39–3.04 Å
O ×1; neighbours 2 Mn at 1.89 Å, 4 Ca at 2.30–3.02 Å
O ×1; neighbours 2 Mn at 1.89 Å, 4 Ca at 2.31–3.04 Å
O ×2; neighbours 2 Mn at 1.93 Å, 2 Ca at 2.33–2.67 Å, 1 Ho at 2.42 Å
O ×2; neighbours 2 Mn at 1.93 Å, 1 Ho at 2.30 Å, 2 Ca at 2.53–2.60 Å
O ×2; neighbours 2 Mn at 1.90 Å, 3 Ca at 2.31–2.57 Å
O ×2; neighbours 2 Mn at 1.91–1.93 Å, 2 Ca at 2.33–2.58 Å, 1 Ho at 2.51 Å
Volume 208.5 Å³ per formula unit, formation energy -1239 kcal/mol

---

Zn6VP3O16
Space group P1 (No. 1), 26 atoms in the conventional cell
Cell: a = 5.318 Å, b = 8.278 Å, c = 8.340 Å, α = 73.99 °, β = 72.03 °, γ = 89.97 °
V ×1; neighbours 4 O at 1.66–1.76 Å
Zn ×1; neighbours 4 O at 1.90–1.99 Å
Zn ×1; neighbours 4 O at 1.91–2.02 Å
Zn ×1; neighbours 4 O at 1.93–1.97 Å
Zn ×1; neighbours 4 O at 1.91–1.97 Å
Zn ×1; neighbours 4 O at 1.91–1.98 Å
Zn ×1; neighbours 4 O at 1.91–2.00 Å
P ×1; neighbours 4 O at 1.50–1.57 Å
P ×1; neighbours 4 O at 1.50–1.57 Å
P ×1; neighbours 4 O at 1.50–1.57 Å
O ×1; neighbours 1 P at 1.51 Å, 1 Zn at 1.91 Å
O ×1; neighbours 1 P at 1.51 Å, 1 Zn at 1.91 Å
O ×1; neighbours 1 P at 1.51 Å, 1 Zn at 1.91 Å
O ×1; neighbours 1 V at 1.68 Å, 1 Zn at 1.93 Å
O ×1; neighbours 1 P at 1.57 Å, 2 Zn at 1.96 Å
O ×1; neighbours 1 V at 1.76 Å, 2 Zn at 1.93 Å
O ×1; neighbours 1 P at 1.57 Å, 2 Zn at 1.96–1.98 Å
O ×1; neighbours 1 P at 1.57 Å, 2 Zn at 1.96–2.00 Å
O ×1; neighbours 1 P at 1.50 Å, 1 Zn at 1.90 Å
O ×1; neighbours 1 V at 1.66 Å, 1 Zn at 1.92 Å
O ×1; neighbours 1 P at 1.50 Å, 1 Zn at 1.91 Å
O ×1; neighbours 1 P at 1.50 Å, 1 Zn at 1.91 Å
O ×1; neighbours 1 V at 1.75 Å, 2 Zn at 1.95–1.98 Å
O ×1; neighbours 1 P at 1.55 Å, 2 Zn at 1.96–2.02 Å
O ×1; neighbours 1 P at 1.56 Å, 2 Zn at 1.97 Å
O ×1; neighbours 1 P at 1.56 Å, 2 Zn at 1.97–1.99 Å
Volume 334.2 Å³ per formula unit, formation energy -1353 kcal/mol

---

MgCrO15
Space group P1 (No. 1), 34 atoms in the conventional cell
Cell: a = 6.241 Å, b = 7.067 Å, c = 11.842 Å, α = 92.30 °, β = 95.68 °, γ = 106.29 °
Mg ×1; neighbours 5 O at 1.93–2.28 Å
Mg ×1; neighbours 5 O at 1.93–2.25 Å
Cr ×1; neighbours 4 O at 1.58–1.80 Å
Cr ×1; neighbours 4 O at 1.60–1.72 Å
O ×1; neighbours 1 O at 1.28 Å, 1 Mg at 2.22 Å
O ×1; neighbours 1 O at 1.25 Å
O ×1; neighbours 1 O at 1.28 Å, 1 Mg at 2.28 Å
O ×1; neighbours 1 O at 1.25 Å
O ×1; neighbours 1 O at 1.24 Å
O ×1; neighbours 1 O at 1.24 Å
O ×1; neighbours 1 O at 1.29 Å, 1 Mg at 2.25 Å
O ×1; neighbours 1 O at 1.33 Å, 1 Mg at 2.11 Å
O ×1; neighbours 1 O at 1.21 Å
O ×1; neighbours 1 O at 1.21 Å
O ×1; neighbours 1 O at 1.43 Å, 1 Mg at 1.93 Å
O ×1; neighbours 1 O at 1.30 Å, 1 Mg at 2.17 Å
O ×1; neighbours 1 Cr at 1.58 Å
O ×1; neighbours 1 Cr at 1.68 Å, 1 Mg at 1.93 Å
O ×1; neighbours 1 O at 1.48 Å, 1 Cr at 1.80 Å
O ×1; neighbours 1 Cr at 1.60 Å
O ×1; neighbours 1 Cr at 1.65 Å, 1 Mg at 1.97 Å
O ×1; neighbours 1 Cr at 1.62 Å
O ×1; neighbours 1 Cr at 1.64 Å, 1 Mg at 1.98 Å
O ×1; neighbours 1 Cr at 1.72 Å, 1 Mg at 1.93 Å
O ×1; neighbours 1 O at 1.21 Å
O ×1; neighbours 1 O at 1.21 Å
O ×1; neighbours 2 O at 1.25–1.28 Å
O ×1; neighbours 2 O at 1.25–1.28 Å
O ×1; neighbours 2 O at 1.38–1.48 Å
O ×1; neighbours 1 O at 1.23 Å
O ×1; neighbours 2 O at 1.38–1.43 Å
O ×1; neighbours 2 O at 1.23–1.30 Å
O ×1; neighbours 2 O at 1.24–1.29 Å
O ×1; neighbours 2 O at 1.24–1.33 Å
Volume 248.8 Å³ per formula unit, formation energy -164 kcal/mol

---

HfBC
Space group P6_3/mmc (No. 194), 6 atoms in the conventional cell
Cell: a = 2.917 Å, c = 7.601 Å
Hf ×2; neighbours 6 B at 2.54 Å, 6 C at 2.54 Å, 8 Hf at 2.92–3.80 Å
B ×2; neighbours 3 C at 1.68 Å, 6 Hf at 2.54 Å
C ×2; neighbours 3 B at 1.68 Å, 6 Hf at 2.54 Å
Volume 28.0 Å³ per formula unit, formation energy -25 kcal/mol
Same arrangement of atoms: VBC

Crystal structures of La3Zn (±0.6 kcal/mol)

A) I4/mmm, 120.3 Å³ per formula unit, relative energy 0.2 kcal/mol
   La: 14 La at 3.44–5.07 Å, 4 Zn at 3.52 Å
   La: 4 Zn at 3.44 Å, 12 La at 3.52–4.87 Å
   Zn: 12 La at 3.44–3.52 Å

B) Pm-3m, 121.6 Å³ per formula unit, relative energy 0.0 kcal/mol
   La: 14 La at 3.50–4.95 Å, 4 Zn at 3.50 Å
   Zn: 12 La at 3.50 Å